Ti3Hg polymorphs (calculated, from a machine-learned potential, ±3 kJ/mol)

A) Pm-3n, 69.0 Å³ per formula unit, energy above the lowest 0.0 kJ/mol
   Ti: 10 Ti at 2.58–3.16 Å, 4 Hg at 2.89 Å
   Hg: 12 Ti at 2.89 Å
B) Pm-3m, 69.7 Å³ per formula unit, energy above the lowest 18.8 kJ/mol
   Ti: 8 Ti at 2.91 Å, 4 Hg at 2.91 Å
   Hg: 12 Ti at 2.91 Å